Mixtures of solids and their lowest-energy products at 0 K (computed)

3 TaBr5 + 5 Ho → 3 Ta + 5 HoBr3
Formation energies (eV): TaBr5 -6.012; Ho 0.000; Ta 0.000; HoBr3 -8.148.
ΔE = 3×(0.000) + 5×(-8.148) − 3×(-6.012) − 5×(0.000) ≈ -22.70 ± 0.5 eV

PuS2 + 2 Rb → PuS + Rb2S
Formation energies (eV): PuS2 -5.41; Rb 0.00; PuS -4.29; Rb2S -3.64.
ΔE = 1×(-4.29) + 1×(-3.64) − 1×(-5.41) − 2×(0.00) = -2.52 ± 0.4 eV

Tb2S3 + 3 Sr → 2 Tb + 3 SrS
Formation energies (eV): Tb2S3 -11.98; Sr 0.00; Tb 0.00; SrS -4.97.
ΔE = 2×(0.00) + 3×(-4.97) − 1×(-11.98) − 3×(0.00) = -2.93 ± 0.3 eV

TlCl3 + 3 Cs → Tl + 3 CsCl
Formation energies (eV): TlCl3 -3.246; Cs 0.000; Tl 0.000; CsCl -4.601.
ΔE = 1×(0.000) + 3×(-4.601) − 1×(-3.246) − 3×(0.000) ≈ -10.56 ± 0.14 eV

CaSe + Zr: no products of lower energy found

Cs2Se + MnSe → Cs2MnSe2
Formation energies (eV): Cs2Se -3.876; MnSe -1.915; Cs2MnSe2 -6.659.
ΔE = 1×(-6.659) − 1×(-3.876) − 1×(-1.915) ≈ -0.87 ± 0.15 eV

YF3 + NdF3: no products of lower energy found

LaBr3 + HBr: no products of lower energy found

Tc2O7 + MoO3: no products of lower energy found

XeF4 + Sn → Xe + SnF4
Formation energies (eV): XeF4 -2.72; Sn 0.00; Xe 0.00; SnF4 -12.91.
ΔE = 1×(0.00) + 1×(-12.91) − 1×(-2.72) − 1×(0.00) = -10.19 ± 0.12 eV

* * *

BaSe + Pb: no products of lower energy found

Sm2O3 + Tl: no products of lower energy found

Rh2Se3 + 3 Yb2Se3 ⟶ 2 RhSe2 + 2 Yb3Se4
Formation energies (kcal/mol): Rh2Se3 -58.3; Yb2Se3 -214.9; RhSe2 -34.9; Yb3Se4 -317.6.
ΔE = 2×(-34.9) + 2×(-317.6) − 1×(-58.3) − 3×(-214.9) ≈ -2 ± 14 kcal/mol

PuTe2 + Hg: no products of lower energy found